# Relaxed crystal structure (calculated, ±0.7 kcal/mol per atom)

Na2Al2Nb2Si3S3O24
Space group P1 (No. 1), 108 atoms in the conventional cell
Cell: a = 8.479 Å, b = 8.525 Å, c = 22.032 Å, α = 91.00 °, β = 90.32 °, γ = 119.59 °
Na: neighbours 5 to 6 O at 2.22–2.94 Å
Nb: neighbours 6 O at 1.80–2.27 Å
Al: neighbours 5 to 6 O at 1.73–2.29 Å
Si: neighbours 4 O at 1.56–1.70 Å
S: neighbours 4 O at 1.42–1.52 Å
O: neighbours 0 to 1 Si at 1.56–1.70 Å, 0 to 1 Al at 1.73–2.29 Å, 0 to 1 S at 1.42–1.52 Å, 0 to 1 Na at 2.22–2.94 Å, 0 to 1 Nb at 1.80–2.27 Å
Volume 461.5 Å³ per formula unit, formation energy -2070 kcal/mol